Lowest-energy products of mixtures of solids, 0 K (computed)

15 TiS2 + 4 Ir = 2 Ir2S3 + 3 Ti5S8   -30 ± 30 kcal/mol
CdF2 + ThF4: no products of lower energy found
PbSe2 + 2 Sr = Pb + 2 SrSe   -197 ± 4 kcal/mol
Rh2O3 + 2 Ho = 2 Rh + Ho2O3   -352 ± 3 kcal/mol
PdSe + 2 K = Pd + K2Se   -71 ± 4 kcal/mol
TlBr3 + NiBr2: no products of lower energy found
MoF6 + 6 K = Mo + 6 KF   -426 ± 6 kcal/mol
11 Sb2S3 + 33 Co = Co2S3 + Co9S8 + 22 CoSbS   -608 ± 30 kcal/mol

* * *

TiF4 + BiF3: no products of lower energy found
K2S + Mo: no products of lower energy found
AuBr3 + ScBr3: no products of lower energy found
OsTe2 + Ru -> Os + RuTe2   -18 ± 4 kcal/mol